Relaxed crystal structures (computed, ±0.05 eV per atom)

Mg5Si9
Space group P1 (No. 1), 28 atoms in the conventional cell
Cell: a = 5.858 Å, b = 7.460 Å, c = 13.163 Å, α = 75.72 °, β = 79.52 °, γ = 69.04 °
Mg ×1 at 0.6121 0.0887 0.3178
Mg ×1 at 0.9695 0.5177 0.5565
Mg ×1 at 0.6041 0.3326 0.4857
Mg ×1 at 0.3117 0.6656 0.6348
Mg ×1 at 0.1307 0.9966 0.3607
Mg ×1 at 0.1095 0.0951 0.5837
Mg ×1 at 0.5299 0.5652 0.8409
Mg ×1 at 0.1369 0.7190 0.0309
Mg ×1 at 0.3692 0.0363 0.8910
Mg ×1 at 0.4079 0.6166 0.2657
Si ×1 at 0.9249 0.0661 0.8409
Si ×1 at 0.6414 0.3970 0.0999
Si ×1 at 0.3472 0.2679 0.6893
Si ×1 at 0.8915 0.5983 0.3176
Si ×1 at 0.7206 0.3136 0.6995
Si ×1 at 0.9816 0.8678 0.2033
Si ×1 at 0.8557 0.7706 0.8170
Si ×1 at 0.2800 0.2715 0.1513
Si ×1 at 0.0363 0.4030 0.8227
Si ×1 at 0.2117 0.3307 0.4006
Si ×1 at 0.6050 0.9231 0.1293
Si ×1 at 0.6661 0.1757 0.9886
Si ×1 at 0.5295 0.9095 0.6892
Si ×1 at 0.8788 0.3423 0.2440
Si ×1 at 0.6531 0.7112 0.0028
Si ×1 at 0.2443 0.3785 0.9670
Si ×1 at 0.5572 0.7386 0.4411
Si ×1 at 0.7935 0.9011 0.5285
Volume 258.9 Å³ per formula unit, formation energy 2.43 eV per formula unit

Mg9Si5
Space group R-3c (No. 167), 84 atoms in the conventional cell
Cell: a = 7.139 Å, c = 36.651 Å
Mg ×36 at 0.3441 0.4161 0.8615
Mg ×18 at 0.6010 0.0000 0.7500
Si ×12 at 0.0000 0.0000 0.6372
Si ×6 at 0.0000 0.0000 0.7500
Si ×12 at 0.6667 0.3333 0.7999
Volume 269.6 Å³ per formula unit, formation energy -1.98 eV per formula unit

* * *

Relaxed crystal structure (±5 kJ/mol per atom)

MgSi2
Space group P-1 (No. 2), 24 atoms in the conventional cell
Cell: a = 5.860 Å, b = 8.218 Å, c = 9.792 Å, α = 105.26 °, β = 100.82 °, γ = 94.43 °
Mg ×2 at 0.8462 0.3825 0.7943; neighbours 5 Si at 2.77–2.98 Å, 3 Mg at 3.05–3.39 Å
Mg ×2 at 0.2399 0.9212 0.4754; neighbours 6 Si at 2.65–2.90 Å, 5 Mg at 3.05–3.41 Å
Mg ×2 at 0.4477 0.2632 0.3124; neighbours 6 Si at 2.66–3.06 Å, 3 Mg at 3.24–3.26 Å
Mg ×2 at 0.3012 0.3516 0.6241; neighbours 6 Si at 2.73–2.95 Å, 5 Mg at 3.24–3.41 Å
Si ×2 at 0.6664 0.0195 0.9529; neighbours 4 Si at 2.34–2.37 Å, 1 Mg at 2.92 Å
Si ×2 at 0.0008 0.2077 0.3336; neighbours 3 Si at 2.40–2.49 Å, 3 Mg at 2.68–2.94 Å
Si ×2 at 0.1671 0.5889 0.4866; neighbours 2 Si at 2.45–2.49 Å, 5 Mg at 2.66–2.88 Å
Si ×2 at 0.5258 0.4375 0.0974; neighbours 3 Si at 2.38–2.44 Å, 3 Mg at 2.77–2.93 Å
Si ×2 at 0.5316 0.0909 0.7355; neighbours 2 Si at 2.36 Å, 5 Mg at 2.65–2.95 Å
Si ×2 at 0.8100 0.7725 0.9983; neighbours 4 Si at 2.37–2.41 Å, 1 Mg at 3.06 Å
Si ×2 at 0.8605 0.2784 0.1129; neighbours 4 Si at 2.34–2.44 Å, 1 Mg at 2.98 Å
Si ×2 at 0.1327 0.1008 0.7437; neighbours 3 Si at 2.36–2.46 Å, 4 Mg at 2.72–2.95 Å
Volume 55.4 Å³ per formula unit, formation energy 39 kJ/mol